Crystal structures (calculated, from a machine-learned potential, ±5 kJ/mol per atom)

### NaMo2P3O13
Space group P-1 (No. 2), 38 atoms in the conventional cell
Cell: a = 6.336 Å, b = 7.394 Å, c = 10.862 Å, α = 74.62 °, β = 84.72 °, γ = 79.08 °
Na ×2 at 0.3473 0.5984 0.7420; neighbours 8 O at 2.41–3.03 Å
Mo ×2 at 0.7805 0.7842 0.9177; neighbours 6 O at 1.67–2.11 Å
Mo ×2 at 0.2436 0.1929 0.5914; neighbours 6 O at 1.66–2.21 Å
P ×2 at 0.8807 0.5186 0.6952; neighbours 4 O at 1.50–1.60 Å
P ×2 at 0.2621 0.9234 0.8936; neighbours 4 O at 1.52 Å
P ×2 at 0.7443 0.1930 0.6610; neighbours 4 O at 1.48–1.61 Å
O ×2 at 0.8916 0.5429 0.3504; neighbours 1 P at 1.51 Å, 1 Mo at 2.21 Å, 1 Na at 2.41 Å
O ×2 at 0.0714 0.7855 0.4393; neighbours 1 P at 1.52 Å, 1 Mo at 2.02 Å
O ×2 at 0.2362 0.6633 0.2539; neighbours 2 P at 1.60 Å, 1 Na at 2.96 Å
O ×2 at 0.5264 0.2047 0.1324; neighbours 1 P at 1.54 Å, 1 Mo at 2.05 Å, 1 Na at 2.51 Å
O ×2 at 0.2739 0.9813 0.0169; neighbours 1 P at 1.52 Å, 1 Mo at 2.00 Å
O ×2 at 0.0934 0.7952 0.9052; neighbours 1 P at 1.53 Å, 1 Mo at 1.99 Å, 1 Na at 2.79 Å
O ×2 at 0.4719 0.7289 0.3993; neighbours 1 P at 1.52 Å, 1 Mo at 2.01 Å
O ×2 at 0.3175 0.9694 0.5798; neighbours 1 Mo at 1.66 Å, 1 Na at 2.82 Å
O ×2 at 0.2138 0.1022 0.7844; neighbours 1 P at 1.53 Å, 1 Mo at 2.03 Å
O ×2 at 0.7364 0.6517 0.5915; neighbours 1 P at 1.53 Å, 1 Mo at 2.02 Å, 1 Na at 2.86 Å
O ×2 at 0.1272 0.4034 0.1900; neighbours 1 P at 1.50 Å, 1 Mo at 2.02 Å, 1 Na at 3.03 Å
O ×2 at 0.2370 0.0044 0.2572; neighbours 1 P at 1.48 Å, 1 Mo at 2.11 Å
O ×2 at 0.7477 0.6317 0.0595; neighbours 1 Mo at 1.67 Å, 1 Na at 2.47 Å
Volume 240.7 Å³ per formula unit, formation energy -4246 kJ/mol

### RhHgP
Space group F-43m (No. 216), 12 atoms in the conventional cell
Cell: a = 6.124 Å
Hg ×4 at 0.2500 0.2500 0.7500; neighbours 4 Rh at 2.65 Å, 4 P at 2.65 Å
P ×4 at 0.5000 0.5000 0.0000; neighbours 4 Hg at 2.65 Å, 6 Rh at 3.06 Å
Rh ×4 at 0.0000 0.0000 0.5000; neighbours 4 Hg at 2.65 Å, 6 P at 3.06 Å
Volume 57.4 Å³ per formula unit, formation energy 227 kJ/mol